## Mg14FeSnO16 polymorphs (calculated, ±5 kcal/mol)

a) Cm, 312.5 Å³ per formula unit, relative energy 1.6 kcal/mol; a = 12.003 Å, b = 12.003 Å, c = 4.339 Å, β = 90.1 °
   Mg: 6 O at 1.96–2.25 Å
   Fe: 6 O at 2.13–2.17 Å
   Sn: 6 O at 1.96–2.38 Å
   O: 4 to 6 Mg at 1.96–2.25 Å, 0 to 2 Fe at 2.13–2.17 Å, 0 to 2 Sn at 1.96–2.38 Å

b) P1, 313.0 Å³ per formula unit, relative energy 0.0 kcal/mol; a = 4.339 Å, b = 8.467 Å, c = 8.520 Å, α = 90.0 °, β = 89.8 °, γ = 89.8 °
   Mg: 6 O at 1.97–2.28 Å
   Fe: 6 O at 1.96–2.22 Å
   Sn: 6 O at 1.97–2.38 Å
   O: 4 to 6 Mg at 1.97–2.28 Å, 0 to 2 Fe at 1.96–2.22 Å, 0 to 2 Sn at 1.97–2.38 Å


## Crystal structures (±1.2 kcal/mol per atom)

### Mg6FeSn
Space group Amm2 (No. 38), 16 atoms in the conventional cell
Cell: a = 4.929 Å, b = 6.224 Å, c = 10.647 Å
Mg ×4 at 0.0000 0.2455 0.0824
Mg ×2 at 0.0000 0.5000 0.8345
Mg ×4 at 0.5000 0.2405 0.9124
Mg ×2 at 0.5000 0.5000 0.6680
Fe ×2 at 0.0000 0.5000 0.3367
Sn ×2 at 0.5000 0.5000 0.1711
Volume 163.3 Å³ per formula unit, formation energy 14 kcal/mol

---

### ZnLaFeSbO6
Space group Pc (No. 7), 20 atoms in the conventional cell
Cell: a = 5.382 Å, b = 5.523 Å, c = 9.608 Å, β = 123.62 °
La ×2 at 0.7402 0.7145 0.7495
Zn ×2 at 0.2231 0.2078 0.7192
Fe ×2 at 0.9967 0.2445 0.9976
Sb ×2 at 0.5020 0.2524 0.5011
O ×2 at 0.8673 0.7036 0.2343
O ×2 at 0.2514 0.5499 0.0555
O ×2 at 0.5930 0.5568 0.4257
O ×2 at 0.1860 0.1723 0.2692
O ×2 at 0.7741 0.0604 0.4698
O ×2 at 0.3663 0.0097 0.0782
Volume 118.9 Å³ per formula unit, formation energy -501 kcal/mol

---

### Tl2Hg3Se4
Space group C2/c (No. 15), 36 atoms in the conventional cell
Cell: a = 11.929 Å, b = 6.909 Å, c = 13.156 Å, β = 116.27 °
Tl ×8 at 0.6676 0.4145 0.5484
Hg ×4 at 0.5000 0.6351 0.2500
Hg ×8 at 0.4424 0.1217 0.3494
Se ×8 at 0.8159 0.8998 0.2376
Se ×8 at 0.4002 0.8608 0.0673
Volume 243.1 Å³ per formula unit, formation energy -64 kcal/mol

---

### FeSeO5
Space group Cc (No. 9), 28 atoms in the conventional cell
Cell: a = 6.712 Å, b = 8.322 Å, c = 6.788 Å, β = 113.62 °
Fe ×4 at 0.4967 0.9956 0.4876
Se ×4 at 0.4998 0.3235 0.2506
O ×4 at 0.8145 0.9362 0.0768
O ×4 at 0.1864 0.9335 0.4300
O ×4 at 0.3908 0.2090 0.3805
O ×4 at 0.6123 0.2126 0.1226
O ×4 at 0.4995 0.9284 0.2520
Volume 86.8 Å³ per formula unit, formation energy -143 kcal/mol

---

### Mg6HfNi
Space group Amm2 (No. 38), 16 atoms in the conventional cell
Cell: a = 4.811 Å, b = 6.033 Å, c = 11.073 Å
Hf ×2 at 0.5000 0.5000 0.1912
Mg ×4 at 0.0000 0.7434 0.0798
Mg ×2 at 0.0000 0.0000 0.3243
Mg ×4 at 0.5000 0.2555 0.4260
Mg ×2 at 0.5000 0.0000 0.1658
Ni ×2 at 0.0000 0.5000 0.3072
Volume 160.7 Å³ per formula unit, formation energy 16 kcal/mol

---

### NaLi2CoF6
Space group Fm-3m (No. 225), 40 atoms in the conventional cell
Cell: a = 7.820 Å
Na ×4 at 0.5000 0.0000 0.0000
Li ×8 at 0.7500 0.7500 0.2500
Co ×4 at 0.0000 0.5000 0.5000
F ×24 at 0.0000 0.5000 0.7316
Volume 119.6 Å³ per formula unit, formation energy -571 kcal/mol

---

### LiCu2F5
Space group C2/c (No. 15), 32 atoms in the conventional cell
Cell: a = 6.389 Å, b = 9.855 Å, c = 6.725 Å, β = 116.34 °
Li ×4 at 0.5000 0.5921 0.7500
Cu ×4 at 0.7500 0.7500 0.5000
Cu ×4 at 0.0000 0.5000 0.0000
F ×8 at 0.6932 0.4360 0.9168
F ×8 at 0.7833 0.6882 0.7773
F ×4 at 0.5000 0.9165 0.7500
Volume 94.9 Å³ per formula unit, formation energy -383 kcal/mol

---

### C3N
Space group Amm2 (No. 38), 8 atoms in the conventional cell
Cell: a = 2.414 Å, b = 6.293 Å, c = 4.190 Å
C ×2 at 0.0000 0.0000 0.9158
C ×2 at 0.0000 0.0000 0.5830
C ×2 at 0.5000 0.0000 0.4167
N ×2 at 0.5000 0.0000 0.0843
Volume 31.8 Å³ per formula unit, formation energy 35 kcal/mol


## MgFe4Sn7Si2O16 polymorphs (±5 kcal/mol)

a) Cm, 400.6 Å³ per formula unit, relative energy 4.2 kcal/mol
   Mg: 3 O at 1.95–2.00 Å
   Fe: 0 to 6 O at 2.09–2.40 Å, 0 to 4 Sn at 2.60–2.62 Å
   Si: 4 O at 1.60–1.66 Å
   Sn: 4 to 6 O at 2.00–2.50 Å, 0 to 1 Fe at 2.60–2.62 Å
   O: 0 to 1 Si at 1.60–1.66 Å, 0 to 1 Mg at 1.95–2.00 Å, 0 to 3 Sn at 2.00–2.50 Å, 0 to 3 Fe at 2.09–2.40 Å
b) C2/m, 396.0 Å³ per formula unit, relative energy 0.0 kcal/mol
   Mg: 4 O at 1.94–2.21 Å
   Fe: 0 to 6 O at 2.11–2.35 Å, 0 to 6 Sn at 2.59 Å
   Si: 4 O at 1.60–1.64 Å
   Sn: 4 to 6 O at 2.05–2.47 Å, 0 to 1 Fe at 2.59 Å
   O: 0 to 1 Si at 1.60–1.64 Å, 0 to 3 Sn at 2.05–2.47 Å, 0 to 1 Mg at 1.94–2.21 Å, 0 to 3 Fe at 2.11–2.35 Å


## FeSnO6 polymorphs (±7 meV/atom)

A) Pn-3, 85.0 Å³ per formula unit, energy above the lowest 0 meV/atom
   Fe: 6 O at 2.06 Å
   Sn: 6 O at 2.09 Å
   O: 1 O at 1.47 Å, 1 Fe at 2.06 Å, 1 Sn at 2.09 Å

B) Fm-3m, 111.3 Å³ per formula unit, energy above the lowest 209 meV/atom
   Fe: 6 O at 1.80 Å
   Sn: 6 O at 2.02 Å
   O: 1 Fe at 1.80 Å, 1 Sn at 2.02 Å


## LiFeSnO4 polymorphs (±5 kJ/mol)

a) P4_322, 76.4 Å³ per formula unit, relative energy 9.2 kJ/mol; a = 6.006 Å, c = 8.469 Å
   Li (0.000, 0.203, 0.000): 6 O at 1.97–2.30 Å
   Fe (0.255, 0.255, 0.625): 4 O at 1.85–1.94 Å
   Sn (0.225, 0.500, 0.250): 6 O at 2.00–2.11 Å
   O (0.999, 0.256, 0.251): 1 Fe at 1.85 Å, 2 Li at 1.97–2.15 Å, 1 Sn at 2.00 Å
   O (0.262, 0.483, 0.009): 1 Fe at 1.94 Å, 2 Sn at 2.06–2.11 Å, 1 Li at 2.30 Å

b) Pmc2_1, 75.8 Å³ per formula unit, relative energy 0.0 kJ/mol; a = 3.070 Å, b = 5.183 Å, c = 9.530 Å
   Li (0.500, 0.210, 0.962): 4 O at 1.84–2.16 Å
   Fe (0.500, 0.222, 0.345): 6 O at 1.95–2.15 Å
   Sn (0.000, 0.289, 0.634): 6 O at 2.04–2.06 Å
   O (0.000, 0.037, 0.468): 2 Li at 2.00 Å, 1 Sn at 2.05 Å, 2 Fe at 2.15 Å
   O (0.000, 0.392, 0.259): 2 Fe at 1.95 Å, 1 Sn at 2.04 Å
   O (0.500, 0.451, 0.519): 1 Li at 1.84 Å, 1 Fe at 2.04 Å, 2 Sn at 2.06 Å
   O (0.500, 0.883, 0.242): 1 Fe at 2.01 Å, 2 Sn at 2.05 Å, 1 Li at 2.16 Å

c) Imma, 78.9 Å³ per formula unit, relative energy 4.6 kJ/mol; a = 5.948 Å, b = 6.186 Å, c = 8.577 Å
   Li (0.000, 0.750, 0.630): 4 O at 2.00–2.06 Å
   Fe (0.250, 0.250, 0.750): 6 O at 2.03–2.06 Å
   Sn (0.500, 0.500, 0.500): 6 O at 2.05–2.07 Å
   O (0.000, 0.028, 0.762): 2 Fe at 2.03 Å, 1 Sn at 2.05 Å, 1 Li at 2.06 Å
   O (0.731, 0.750, 0.490): 1 Li at 2.00 Å, 1 Fe at 2.06 Å, 2 Sn at 2.07 Å


## FeSnO3 polymorphs (±7 meV/atom)

a) Pnma, 55.0 Å³ per formula unit, energy above the lowest 24 meV/atom; a = 5.361 Å, b = 7.693 Å, c = 5.333 Å
   Fe (0.963, 0.750, 0.007): 4 O at 2.05–2.13 Å
   Sn (0.000, 0.000, 0.500): 6 O at 2.03–2.08 Å
   O (0.918, 0.250, 0.623): 2 Fe at 2.07–2.13 Å, 2 Sn at 2.08 Å
   O (0.674, 0.566, 0.670): 2 Sn at 2.03–2.06 Å, 1 Fe at 2.05 Å
b) P-1, 57.4 Å³ per formula unit, energy above the lowest 0 meV/atom; a = 5.270 Å, b = 5.301 Å, c = 5.577 Å, α = 91.4 °, β = 116.8 °, γ = 119.5 °
   Fe (0.284, 0.645, 0.923): 6 O at 2.03–2.30 Å
   Sn (0.702, 0.851, 0.552): 6 O at 2.02–2.11 Å
   O (0.503, 0.558, 0.742): 2 Sn at 2.03–2.11 Å, 2 Fe at 2.03–2.30 Å
   O (0.783, 0.237, 0.745): 2 Sn at 2.03–2.11 Å, 2 Fe at 2.13–2.17 Å
   O (0.817, 0.049, 0.261): 2 Sn at 2.02–2.11 Å, 2 Fe at 2.10–2.26 Å
c) Amm2, 65.4 Å³ per formula unit, energy above the lowest 49 meV/atom; a = 3.153 Å, b = 4.027 Å, c = 10.304 Å
   Fe (0.000, 0.500, 0.137): 5 O at 1.94–2.12 Å
   Sn (0.500, 0.500, 0.453): 6 O at 2.05–2.08 Å
   O (0.000, 0.000, 0.085): 2 Sn at 2.08 Å, 2 Fe at 2.09 Å
   O (0.500, 0.500, 0.000): 2 Sn at 2.07 Å, 2 Fe at 2.12 Å
   O (0.000, 0.500, 0.326): 1 Fe at 1.94 Å, 2 Sn at 2.05 Å